## Relaxed crystal structure (computed, ±0.05 eV per atom)

### ErCo3B2
Space group P6/mmm (No. 191), 6 atoms in the conventional cell
Cell: a = 4.979 Å, c = 3.005 Å
Er ×1 at 0.0000 0.0000 0.0000; neighbours 6 B at 2.87 Å, 12 Co at 2.91 Å, 2 Er at 3.00 Å
Co ×3 at 0.5000 0.0000 0.5000; neighbours 4 B at 2.08 Å, 6 Co at 2.49–3.00 Å, 4 Er at 2.91 Å
B ×2 at 0.3333 0.6667 0.0000; neighbours 6 Co at 2.08 Å, 3 Er at 2.87 Å
Volume 64.5 Å³ per formula unit, formation energy -2.85 eV per formula unit

* * *

## Relaxed crystal structures (±1.2 kcal/mol per atom)

### Er3Co11B4
Space group P6/mmm (No. 191), 18 atoms in the conventional cell
Cell: a = 5.004 Å, c = 9.740 Å
Er ×1 at 0.0000 0.0000 0.0000; neighbours 18 Co at 2.89–3.18 Å, 2 Er at 3.33 Å
Er ×2 at 0.0000 0.0000 0.6579; neighbours 12 Co at 2.85–2.94 Å, 6 B at 2.89 Å, 2 Er at 3.08–3.33 Å
Co ×2 at 0.3333 0.6667 0.0000; neighbours 9 Co at 2.44–2.89 Å, 3 Er at 2.89 Å
Co ×3 at 0.5000 0.0000 0.5000; neighbours 4 B at 2.06 Å, 6 Co at 2.50–2.91 Å, 4 Er at 2.94 Å
Co ×6 at 0.5000 0.0000 0.7984; neighbours 2 B at 2.04 Å, 7 Co at 2.44–2.91 Å, 4 Er at 2.85–3.18 Å
B ×4 at 0.3333 0.6667 0.6501; neighbours 6 Co at 2.04 Å, 3 Er at 2.89 Å
Volume 211.3 Å³ per formula unit, formation energy -145 kcal/mol
Same arrangement of atoms: Ho3Co11B4, Tm3Co11B4, Lu3Co11B4, Gd3Co11B4

### ErCo12B6
Space group R-3m (No. 166), 57 atoms in the conventional cell
Cell: a = 9.362 Å, c = 7.373 Å
Er ×3 at 0.6667 0.3333 0.3333; neighbours 6 B at 3.00 Å, 18 Co at 3.06–3.22 Å
Co ×18 at 0.3679 0.3679 0.5000; neighbours 4 B at 2.01–2.03 Å, 9 Co at 2.46–3.44 Å, 2 Er at 3.22 Å
Co ×18 at 0.1792 0.0896 0.6349; neighbours 3 B at 2.10 Å, 9 Co at 2.46–2.54 Å, 1 Er at 3.06 Å
B ×18 at 0.7010 0.8505 0.6182; neighbours 7 Co at 2.01–2.12 Å, 1 Er at 3.00 Å
Volume 186.6 Å³ per formula unit, formation energy -127 kcal/mol
Same arrangement of atoms: HoCo12B6, GdCo12B6, DyCo12B6, SmCo12B6